Reaction energies between solids at 0 K (computed, machine-learned potential)

3 MgCl2 + 2 LaF3 ⟶ 3 MgF2 + 2 LaCl3   -153 ± 12 kJ/mol
3 Ag2O + Sc2Se3 ⟶ 3 Ag2Se + Sc2O3   -992 ± 40 kJ/mol
Na2S + K2O ⟶ Na2O + K2S   -55 ± 13 kJ/mol


2 RbF + CdS -> Rb2S + CdF2
Formation energies (eV): RbF -5.78; CdS -1.60; Rb2S -3.64; CdF2 -7.31.
ΔE = 1×(-3.64) + 1×(-7.31) − 2×(-5.78) − 1×(-1.60) = 2.21 ± 0.14 eV

K2O + BaBr2 -> 2 KBr + BaO
Formation energies (eV): K2O -3.63; BaBr2 -7.75; KBr -4.01; BaO -5.73.
ΔE = 2×(-4.01) + 1×(-5.73) − 1×(-3.63) − 1×(-7.75) = -2.37 ± 0.1 eV

2 AlBr3 + Gd2O3 -> Al2O3 + 2 GdBr3
Formation energies (eV): AlBr3 -5.15; Gd2O3 -19.06; Al2O3 -17.46; GdBr3 -8.40.
ΔE = 1×(-17.46) + 2×(-8.40) − 2×(-5.15) − 1×(-19.06) = -4.90 ± 0.2 eV

Be3N2 + 2 GdCl3 -> 3 BeCl2 + 2 GdN
Formation energies (eV): Be3N2 -6.23; GdCl3 -10.53; BeCl2 -5.19; GdN -3.50.
ΔE = 3×(-5.19) + 2×(-3.50) − 1×(-6.23) − 2×(-10.53) = 4.72 ± 0.4 eV

3 Na2O + 2 ScF3 -> 6 NaF + Sc2O3
Formation energies (eV): Na2O -4.291; ScF3 -17.129; NaF -5.973; Sc2O3 -19.925.
ΔE = 6×(-5.973) + 1×(-19.925) − 3×(-4.291) − 2×(-17.129) ≈ -8.63 ± 0.3 eV

6 AgCl + Al2Se3 -> 3 Ag2Se + 2 AlCl3
Formation energies (eV): AgCl -1.321; Al2Se3 -5.270; Ag2Se -0.429; AlCl3 -7.366.
ΔE = 3×(-0.429) + 2×(-7.366) − 6×(-1.321) − 1×(-5.270) ≈ -2.82 ± 0.5 eV

6 NaI + La2O3 -> 3 Na2O + 2 LaI3
Formation energies (eV): NaI -3.005; La2O3 -18.572; Na2O -4.291; LaI3 -6.978.
ΔE = 3×(-4.291) + 2×(-6.978) − 6×(-3.005) − 1×(-18.572) ≈ 9.77 ± 0.3 eV

Na3N + LaI3 -> 3 NaI + LaN
Formation energies (eV): Na3N 0.818; LaI3 -6.978; NaI -3.005; LaN -2.821.
ΔE = 3×(-3.005) + 1×(-2.821) − 1×(0.818) − 1×(-6.978) ≈ -5.68 ± 0.3 eV


2 AlF3 + Sc2O3 = Al2O3 + 2 ScF3   -38 ± 20 kJ/mol
NaI + CsCl = NaCl + CsI   -27 ± 3 kJ/mol
2 LiI + ZnO = Li2O + ZnI2   78 ± 10 kJ/mol
La2Se3 + 2 NdF3 = 2 LaF3 + Nd2Se3   -4 ± 40 kJ/mol